## Relaxed crystal structures (computed, ±1.2 kcal/mol per atom)

Mg5Bi
Space group R32 (No. 155), 18 atoms in the conventional cell
Cell: a = 5.567 Å, c = 15.954 Å
Mg ×9 at 0.0031 0.6667 0.6667; neighbours 10 Mg at 3.18–3.28 Å, 2 Bi at 3.25 Å
Mg ×6 at 0.3333 0.6667 0.8372; neighbours 9 Mg at 3.20–3.28 Å, 3 Bi at 3.21 Å
Bi ×3 at 0.6667 0.3333 0.8333; neighbours 12 Mg at 3.21–3.25 Å
Volume 142.8 Å³ per formula unit, formation energy -6 kcal/mol
Same arrangement of atoms: Mg5Y, Mg5Sb, Mg5Zn, SrMg5

---

MgBi
Space group Pmmn (No. 59), 4 atoms in the conventional cell, origin choice 2
Cell: a = 3.389 Å, b = 4.565 Å, c = 6.996 Å
Mg ×2 at 0.2500 0.2500 0.3651; neighbours 5 Bi at 3.03–3.06 Å, 6 Mg at 3.39–3.41 Å
Bi ×2 at 0.2500 0.2500 0.7977; neighbours 5 Mg at 3.03–3.06 Å, 2 Bi at 3.39 Å
Volume 54.1 Å³ per formula unit, formation energy -10 kcal/mol

---

Mg3Bi2
Space group Ia-3 (No. 206), 80 atoms in the conventional cell
Cell: a = 13.476 Å
Mg ×48 at 0.3895 0.3669 0.8725; neighbours 4 Bi at 2.85–2.96 Å
Bi ×8 at 0.5000 0.5000 0.0000; neighbours 6 Mg at 2.90 Å
Bi ×24 at 0.2500 0.7649 0.0000; neighbours 6 Mg at 2.85–2.96 Å
Volume 153.0 Å³ per formula unit, formation energy -38 kcal/mol
Same arrangement of atoms: Tb2N3, Eu2O3, Be3N2, Gd2O3

## Relaxed crystal structures (±0.05 eV/atom)

Mg3Bi
Space group Fm-3m (No. 225), 16 atoms in the conventional cell
Cell: a = 7.369 Å
Mg ×4 at 0.0000 0.0000 0.0000; neighbours 8 Mg at 3.19 Å
Mg ×8 at 0.7500 0.2500 0.7500; neighbours 4 Mg at 3.19 Å, 4 Bi at 3.19 Å
Bi ×4 at 0.5000 0.0000 0.0000; neighbours 8 Mg at 3.19 Å
Volume 100.0 Å³ per formula unit, formation energy -0.012 eV/atom

Mg2Bi
Space group Cm (No. 8), 12 atoms in the conventional cell
Cell: a = 11.897 Å, b = 3.483 Å, c = 7.450 Å, β = 99.92 °
Mg ×2 at 0.4959 0.5000 0.0037; neighbours 3 Bi at 3.10–3.24 Å, 9 Mg at 3.16–3.48 Å
Mg ×2 at 0.1386 0.5000 0.3211; neighbours 5 Bi at 3.09–3.34 Å, 5 Mg at 3.17–3.48 Å
Mg ×2 at 0.3604 0.0000 0.6682; neighbours 4 Bi at 3.06–3.29 Å, 6 Mg at 3.24–3.48 Å
Mg ×2 at 0.2264 0.5000 0.9422; neighbours 4 Bi at 3.05–3.09 Å, 8 Mg at 3.16–3.48 Å
Bi ×2 at 0.3537 0.0000 0.2553; neighbours 8 Mg at 3.06–3.34 Å, 2 Bi at 3.48 Å
Bi ×2 at 0.0921 0.0000 0.6429; neighbours 8 Mg at 3.05–3.29 Å, 2 Bi at 3.48 Å
Volume 76.0 Å³ per formula unit, formation energy -0.090 eV/atom

Mg3Bi
Space group Pmm2 (No. 25), 4 atoms in the conventional cell
Cell: a = 3.427 Å, b = 5.229 Å, c = 5.494 Å
Mg ×1 at 0.5000 0.0000 0.6726; neighbours 8 Mg at 3.19–3.43 Å, 4 Bi at 3.21–3.26 Å
Mg ×1 at 0.5000 0.5000 0.3389; neighbours 8 Mg at 3.16–3.43 Å, 4 Bi at 3.27 Å
Mg ×1 at 0.0000 0.5000 0.8217; neighbours 10 Mg at 3.16–3.43 Å, 2 Bi at 3.23 Å
Bi ×1 at 0.0000 0.0000 0.1668; neighbours 10 Mg at 3.21–3.27 Å, 2 Bi at 3.43 Å
Volume 98.5 Å³ per formula unit, formation energy -0.041 eV/atom